## Relaxed crystal structure (computed, machine-learned potential, ±1.2 kcal/mol per atom)

### ErCuGe
Space group P6_3mc (No. 186), 6 atoms in the conventional cell
Cell: a = 4.214 Å, c = 7.056 Å
Er ×2; neighbours 6 Cu at 2.87–3.16 Å, 6 Ge at 2.90–3.12 Å, 8 Er at 3.53–4.21 Å
Cu ×2; neighbours 4 Ge at 2.47–3.09 Å, 6 Er at 2.87–3.16 Å
Ge ×2; neighbours 4 Cu at 2.47–3.09 Å, 6 Er at 2.90–3.12 Å
Volume 54.3 Å³ per formula unit, formation energy -55 kcal/mol
Same arrangement of atoms: CeCuPb, ErZnGa, SmCuSn, CeZnTl